# Crystal structures (calculated, from a machine-learned potential, ±0.05 eV per atom)

Co3Cu3Te2O16
Space group Cm (No. 8), 48 atoms in the conventional cell
Cell: a = 10.143 Å, b = 5.575 Å, c = 9.028 Å, β = 94.10 °
Co ×2 at 0.3299 0.5000 0.7830; neighbours 6 O at 1.82–1.93 Å
Co ×4 at 0.4132 0.7528 0.2882; neighbours 6 O at 1.82–1.97 Å
Cu ×4 at 0.0820 0.2503 0.7883; neighbours 6 O at 1.85–2.32 Å
Cu ×2 at 0.1674 0.0000 0.2873; neighbours 6 O at 1.97–1.98 Å
Te ×2 at 0.1784 0.5000 0.5080; neighbours 6 O at 1.90–2.06 Å
Te ×2 at 0.3252 0.0000 0.0116; neighbours 6 O at 1.86–2.01 Å
O ×4 at 0.0849 0.2479 0.4051; neighbours 1 Te at 1.90 Å, 1 Cu at 1.97 Å, 1 Co at 1.97 Å
O ×2 at 0.0305 0.5000 0.6530; neighbours 2 Cu at 1.90 Å, 1 Te at 2.06 Å
O ×2 at 0.1775 0.5000 0.8771; neighbours 1 Co at 1.82 Å, 2 Cu at 1.85 Å
O ×2 at 0.4882 0.5000 0.6969; neighbours 1 Co at 1.83 Å, 2 Cu at 1.85 Å
O ×2 at 0.4853 0.5000 0.1938; neighbours 2 Co at 1.83 Å, 1 Cu at 1.97 Å
O ×4 at 0.2637 0.2755 0.6467; neighbours 1 Co at 1.85 Å, 1 Te at 1.93 Å, 1 Cu at 2.32 Å
O ×2 at 0.1519 0.0000 0.9120; neighbours 2 Cu at 1.89 Å, 1 Te at 1.92 Å
O ×2 at 0.3372 0.5000 0.3987; neighbours 2 Co at 1.92 Å, 1 Te at 1.95 Å
O ×4 at 0.2588 0.7710 0.1614; neighbours 1 Co at 1.87 Å, 1 Cu at 1.98 Å, 1 Te at 2.01 Å
O ×2 at 0.3450 0.0000 0.3899; neighbours 2 Co at 1.82 Å, 1 Cu at 1.97 Å
O ×4 at 0.4019 0.7497 0.9131; neighbours 1 Te at 1.86 Å, 1 Co at 1.93 Å, 1 Cu at 2.21 Å
O ×2 at 0.4754 0.0000 0.1674; neighbours 2 Co at 1.89 Å, 1 Te at 2.00 Å
Volume 254.6 Å³ per formula unit, formation energy -19.54 eV per formula unit

CoCuV4O12
Space group C2 (No. 5), 36 atoms in the conventional cell
Cell: a = 9.767 Å, b = 8.782 Å, c = 5.839 Å, β = 109.55 °
V ×4 at 0.7968 0.4079 0.0127; neighbours 4 O at 1.65–1.76 Å
V ×4 at 0.8014 0.5901 0.5191; neighbours 4 O at 1.65–1.79 Å
Co ×2 at 0.0000 0.9191 0.5000; neighbours 6 O at 1.99–2.21 Å
Cu ×2 at 0.0000 0.0812 0.0000; neighbours 6 O at 1.97–2.35 Å
O ×4 at 0.6124 0.4212 0.8966; neighbours 1 V at 1.70 Å, 1 Cu at 2.00 Å, 1 Co at 2.21 Å
O ×4 at 0.8539 0.2300 0.0213; neighbours 1 V at 1.65 Å, 1 Cu at 1.97 Å
O ×4 at 0.6209 0.5869 0.4212; neighbours 1 V at 1.66 Å, 1 Co at 2.04 Å, 1 Cu at 2.35 Å
O ×4 at 0.8659 0.5081 0.8144; neighbours 2 V at 1.76–1.78 Å
O ×4 at 0.8612 0.4874 0.3058; neighbours 2 V at 1.76–1.79 Å
O ×4 at 0.8563 0.7682 0.5331; neighbours 1 V at 1.65 Å, 1 Co at 1.99 Å
Volume 236.0 Å³ per formula unit, formation energy -36.90 eV per formula unit

Co4Cu3YO12
Space group Im-3 (No. 204), 40 atoms in the conventional cell
Cell: a = 7.075 Å
Y ×2 at 0.5000 0.5000 0.5000; neighbours 12 O at 2.47 Å
Co ×8 at 0.7500 0.7500 0.2500; neighbours 6 O at 1.89 Å
Cu ×6 at 0.5000 0.0000 0.0000; neighbours 4 O at 1.85 Å
O ×24 at 0.3272 0.5000 0.8032; neighbours 1 Cu at 1.85 Å, 2 Co at 1.89 Å, 1 Y at 2.47 Å
Volume 177.1 Å³ per formula unit, formation energy -28.07 eV per formula unit

ZnCo4Cu3O12
Space group Im-3 (No. 204), 40 atoms in the conventional cell
Cell: a = 7.025 Å
Zn ×2 at 0.5000 0.5000 0.5000
Co ×8 at 0.2500 0.7500 0.2500; neighbours 6 O at 1.88 Å
Cu ×6 at 0.5000 0.0000 0.5000; neighbours 4 O at 1.84 Å
O ×24 at 0.3268 0.5000 0.8034; neighbours 1 Cu at 1.84 Å, 2 Co at 1.88 Å
Volume 173.3 Å³ per formula unit, formation energy -19.31 eV per formula unit

ZnCo2Cu2O8
Space group P2_1/c (No. 14), 52 atoms in the conventional cell
Cell: a = 6.302 Å, b = 8.224 Å, c = 11.573 Å, β = 91.34 °
Zn ×4 at 0.6168 0.1539 0.0438; neighbours 6 O at 1.97–2.17 Å
Co ×4 at 0.6003 0.4693 0.8439; neighbours 4 O at 1.65–1.73 Å
Co ×4 at 0.1053 0.0900 0.1325; neighbours 4 O at 1.74–1.88 Å
Cu ×4 at 0.2419 0.2051 0.8847; neighbours 5 O at 1.84–2.28 Å
Cu ×4 at 0.8857 0.0614 0.6286; neighbours 4 O at 1.84–1.89 Å
O ×4 at 0.5205 0.2177 0.3955; neighbours 1 Co at 1.73 Å, 1 Cu at 1.87 Å, 1 Zn at 2.09 Å
O ×4 at 0.1703 0.0299 0.5855; neighbours 1 Co at 1.72 Å, 1 Cu at 1.89 Å
O ×4 at 0.6861 0.5819 0.4808; neighbours 1 Co at 1.88 Å, 1 Cu at 1.90 Å, 2 Zn at 2.01–2.12 Å
O ×4 at 0.5941 0.1097 0.6260; neighbours 1 Co at 1.72 Å, 1 Cu at 1.88 Å, 1 Zn at 2.17 Å
O ×4 at 0.0201 0.8886 0.1398; neighbours 1 Co at 1.74 Å, 1 Cu at 1.84 Å
O ×4 at 0.8363 0.8725 0.7140; neighbours 1 Co at 1.83 Å, 2 Cu at 1.85–1.87 Å
O ×4 at 0.3591 0.5251 0.2964; neighbours 1 Co at 1.65 Å, 1 Zn at 2.13 Å, 1 Cu at 2.28 Å
O ×4 at 0.9087 0.2714 0.5757; neighbours 1 Co at 1.80 Å, 1 Cu at 1.84 Å, 1 Zn at 1.97 Å
Volume 149.9 Å³ per formula unit, formation energy -9.32 eV per formula unit

Pr2Co5Cu5
Space group Pmmm (No. 47), 12 atoms in the conventional cell
Cell: a = 4.052 Å, b = 5.065 Å, c = 8.579 Å
Pr ×1 at 0.0000 0.5000 0.0000; neighbours 10 Co at 2.85–3.24 Å, 8 Cu at 3.20 Å, 8 Pr at 4.05–5.06 Å
Pr ×1 at 0.0000 0.0000 0.5000; neighbours 6 Co at 2.88–2.97 Å, 12 Cu at 3.22–3.24 Å, 8 Pr at 4.05–5.06 Å
Co ×2 at 0.0000 0.5000 0.3412; neighbours 6 Cu at 2.44–2.52 Å, 3 Co at 2.72–3.00 Å, 3 Pr at 2.88–2.93 Å
Co ×2 at 0.0000 0.0000 0.8466; neighbours 5 Co at 2.42–3.00 Å, 4 Cu at 2.53 Å, 3 Pr at 2.85–2.97 Å
Co ×1 at 0.5000 0.0000 0.0000; neighbours 4 Co at 2.42 Å, 4 Cu at 2.48 Å, 4 Pr at 3.24 Å
Cu ×1 at 0.5000 0.5000 0.5000; neighbours 4 Co at 2.44 Å, 4 Cu at 2.50 Å, 4 Pr at 3.24 Å
Cu ×4 at 0.5000 0.7494 0.2489; neighbours 5 Co at 2.48–2.53 Å, 3 Cu at 2.50–2.54 Å, 4 Pr at 3.20 Å
Volume 176.1 Å³ per formula unit, formation energy -0.39 eV per formula unit

Pr2Co16Cu
Space group R3m (No. 160), 57 atoms in the conventional cell
Cell: a = 8.393 Å, c = 12.157 Å
Pr ×3 at 0.0000 0.0000 0.3434; neighbours 19 Co at 2.94–3.22 Å, 4 Pr at 3.81–4.85 Å
Pr ×3 at 0.0000 0.0000 0.6567; neighbours 1 Cu at 2.98 Å, 18 Co at 3.02–3.25 Å, 4 Pr at 3.81–4.85 Å
Co ×18 at 0.0486 0.6667 0.6664; neighbours 9 Co at 2.38–2.69 Å, 1 Cu at 2.67 Å, 2 Pr at 3.02 Å
Co ×9 at 0.1677 0.3353 0.4878; neighbours 8 Co at 2.43–2.61 Å, 1 Cu at 2.60 Å, 3 Pr at 3.00–3.19 Å
Co ×9 at 0.8314 0.6629 0.5118; neighbours 9 Co at 2.40–2.61 Å, 3 Pr at 3.02–3.19 Å
Co ×9 at 0.8348 0.6697 0.1667; neighbours 9 Co at 2.38–2.53 Å, 1 Cu at 2.58 Å, 2 Pr at 3.22–3.25 Å
Co ×3 at 0.0000 0.0000 0.1015; neighbours 1 Cu at 2.43 Å, 12 Co at 2.53–2.69 Å, 1 Pr at 2.94 Å
Cu ×3 at 0.0000 0.0000 0.9016; neighbours 13 Co at 2.43–2.67 Å, 1 Pr at 2.98 Å
Volume 247.2 Å³ per formula unit, formation energy -0.81 eV per formula unit

CoCuS4
Space group P2_1/c (No. 14), 12 atoms in the conventional cell
Cell: a = 5.692 Å, b = 5.592 Å, c = 5.590 Å, β = 91.00 °
Co ×2 at 0.0000 0.0000 0.0000; neighbours 6 S at 2.31–2.32 Å
Cu ×2 at 0.5000 0.0000 0.5000; neighbours 6 S at 2.38–2.50 Å
S ×4 at 0.6139 0.4020 0.3994; neighbours 1 S at 2.05 Å, 1 Co at 2.32 Å, 2 Cu at 2.38–2.41 Å
S ×4 at 0.9068 0.6146 0.8847; neighbours 1 S at 2.09 Å, 2 Co at 2.31 Å, 1 Cu at 2.50 Å
Volume 89.0 Å³ per formula unit, formation energy -2.14 eV per formula unit